## Relaxed crystal structures (calculated, ±0.05 eV per atom)

Tb2AgZn
Space group P4/mmm (No. 123), 4 atoms in the conventional cell
Cell: a = 3.581 Å, c = 7.164 Å
Tb ×2 at 0.5000 0.5000 0.2566; neighbours 4 Zn at 3.07 Å, 4 Ag at 3.13 Å, 6 Tb at 3.49–3.68 Å
Zn ×1 at 0.0000 0.0000 0.5000; neighbours 8 Tb at 3.07 Å
Ag ×1 at 0.0000 0.0000 0.0000; neighbours 8 Tb at 3.13 Å, 4 Ag at 3.58 Å
Volume 91.9 Å³ per formula unit, formation energy -1.27 eV per formula unit

---

C
Space group Fd-3m (No. 227), 8 atoms in the conventional cell, origin choice 2
Cell: a = 3.555 Å
C ×8 at 0.3750 0.8750 0.8750; neighbours 4 C at 1.54 Å
Volume 5.6 Å³ per formula unit, formation energy 0.01 eV per formula unit

---

Li5VP2O8F2
Space group P-3 (No. 147), 54 atoms in the conventional cell
Cell: a = 9.784 Å, c = 6.682 Å
Li ×3 at 0.5000 0.5000 0.5000; neighbours 4 O at 2.06–2.35 Å, 2 F at 2.34 Å
Li ×2 at 0.6667 0.3333 0.5523; neighbours 3 O at 1.97 Å, 3 F at 2.27 Å
Li ×2 at 0.6667 0.3333 0.9475; neighbours 3 O at 1.98 Å, 3 F at 2.01 Å
Li ×6 at 0.8161 0.1643 0.7166; neighbours 1 F at 1.87 Å, 3 O at 1.99–2.01 Å
Li ×2 at 0.0000 0.0000 0.7599; neighbours 3 O at 1.86 Å
V ×3 at 0.5000 0.5000 0.0000; neighbours 4 O at 1.90–2.07 Å, 2 F at 2.01 Å
P ×6 at 0.3728 0.1951 0.2584; neighbours 4 O at 1.52–1.55 Å
O ×6 at 0.3363 0.3773 0.7783; neighbours 1 P at 1.55 Å, 2 Li at 2.00–2.35 Å, 1 V at 2.07 Å
O ×6 at 0.4750 0.3043 0.0864; neighbours 1 P at 1.55 Å, 1 V at 1.90 Å, 1 Li at 1.98 Å
O ×6 at 0.4529 0.2721 0.4556; neighbours 1 P at 1.53 Å, 3 Li at 1.97–2.06 Å
O ×6 at 0.8325 0.0383 0.2515; neighbours 1 P at 1.52 Å, 2 Li at 1.86–2.01 Å
F ×6 at 0.3653 0.5132 0.2181; neighbours 4 Li at 1.87–2.34 Å, 1 V at 2.01 Å
Volume 184.6 Å³ per formula unit, formation energy -49.57 eV per formula unit

---

NiPrSnH2
Space group P6_3/mmc (No. 194), 10 atoms in the conventional cell
Cell: a = 4.345 Å, c = 8.437 Å
Pr ×2 at 0.0000 0.0000 0.5000; neighbours 6 H at 2.56 Å
Ni ×2 at 0.3333 0.6667 0.7500; neighbours 2 H at 1.59 Å
Sn ×2 at 0.6667 0.3333 0.7500; neighbours 2 H at 2.63 Å
H ×4 at 0.6667 0.3333 0.4388; neighbours 1 Ni at 1.59 Å, 3 Pr at 2.56 Å, 1 Sn at 2.63 Å
Volume 69.0 Å³ per formula unit, formation energy -3.04 eV per formula unit

---

La2S3O16
Space group P2_1/c (No. 14), 84 atoms in the conventional cell
Cell: a = 12.340 Å, b = 7.150 Å, c = 18.867 Å, β = 130.43 °
La ×4 at 0.2849 0.8515 0.5885; neighbours 10 O at 2.44–3.24 Å
La ×4 at 0.3125 0.0778 0.8081; neighbours 9 O at 2.44–2.96 Å
S ×4 at 0.3223 0.6342 0.4537; neighbours 4 O at 1.46–1.50 Å
S ×4 at 0.0593 0.9082 0.6157; neighbours 4 O at 1.45–1.51 Å
S ×4 at 0.5808 0.8430 0.8110; neighbours 4 O at 1.45–1.50 Å
O ×4 at 0.6267 0.6775 0.8688; neighbours 1 S at 1.45 Å, 1 La at 2.48 Å
O ×4 at 0.5707 0.8050 0.7289; neighbours 1 S at 1.50 Å, 2 La at 2.55–2.73 Å
O ×4 at 0.4292 0.8841 0.7671; neighbours 1 S at 1.50 Å, 2 La at 2.46–2.61 Å
O ×4 at 0.6702 0.0042 0.8620; neighbours 1 S at 1.45 Å, 1 La at 2.58 Å
O ×4 at 0.2824 0.4374 0.4271; neighbours 1 S at 1.47 Å, 1 La at 2.50 Å
O ×4 at 0.2064 0.7432 0.4357; neighbours 1 S at 1.46 Å, 1 La at 2.49 Å
O ×4 at 0.4425 0.6558 0.5562; neighbours 1 S at 1.50 Å, 2 La at 2.44–2.76 Å
O ×4 at 0.3668 0.7030 0.4026; neighbours 1 S at 1.47 Å, 1 La at 2.47 Å
O ×4 at 0.9129 0.9671 0.5456; neighbours 1 S at 1.45 Å, 1 La at 2.45 Å
O ×4 at 0.1616 0.0592 0.6356; neighbours 1 S at 1.51 Å, 2 La at 2.49–2.66 Å
O ×4 at 0.0960 0.8736 0.7060; neighbours 1 S at 1.47 Å, 1 La at 2.51 Å
O ×4 at 0.0926 0.7468 0.5843; neighbours 1 S at 1.47 Å, 1 La at 2.44 Å
O ×4 at 0.0586 0.4472 0.6621; neighbours 1 O at 1.21 Å
O ×4 at 0.3738 0.0774 0.4840; neighbours 1 O at 1.20 Å, 1 La at 3.24 Å
O ×4 at 0.0930 0.3443 0.7243; neighbours 1 O at 1.21 Å, 1 La at 2.81 Å
O ×4 at 0.3337 0.4166 0.9066; neighbours 1 O at 1.20 Å, 1 La at 2.96 Å
Volume 316.7 Å³ per formula unit, formation energy -40.20 eV per formula unit

---

La2Ti3O9
Space group Pnma (No. 62), 56 atoms in the conventional cell
Cell: a = 7.126 Å, b = 7.588 Å, c = 15.085 Å
La ×4 at 0.2730 0.7500 0.6242; neighbours 8 O at 2.31–3.05 Å
La ×4 at 0.1296 0.7500 0.3129; neighbours 7 O at 2.30–2.90 Å
Ti ×4 at 0.5000 0.5000 0.0000; neighbours 6 O at 1.92–2.00 Å
Ti ×4 at 0.2520 0.7500 0.8673; neighbours 4 O at 1.77–1.87 Å
Ti ×4 at 0.3388 0.2500 0.5816; neighbours 5 O at 1.74–2.08 Å
O ×4 at 0.5450 0.7500 0.0144; neighbours 2 Ti at 1.94 Å, 2 La at 2.65–2.67 Å
O ×4 at 0.4515 0.7500 0.3596; neighbours 1 Ti at 1.74 Å, 2 La at 2.40–2.90 Å
O ×4 at 0.4270 0.2500 0.4499; neighbours 2 Ti at 1.78–2.08 Å, 1 La at 2.41 Å
O ×8 at 0.4026 0.5500 0.8782; neighbours 2 Ti at 1.87–2.00 Å, 2 La at 2.49–3.05 Å
O ×4 at 0.1144 0.7500 0.7697; neighbours 1 Ti at 1.77 Å, 2 La at 2.47–2.91 Å
O ×4 at 0.3056 0.7500 0.1848; neighbours 1 Ti at 1.87 Å, 2 La at 2.30 Å
O ×8 at 0.2452 0.4814 0.5527; neighbours 2 Ti at 1.92 Å, 1 La at 2.31 Å
Volume 203.9 Å³ per formula unit, formation energy -47.94 eV per formula unit

## Relaxed crystal structure (±5 kJ/mol per atom)

### BeCeAl3
Space group I4mm (No. 107), 10 atoms in the conventional cell
Cell: a = 4.148 Å, c = 10.621 Å
Ce ×2 at 0.5000 0.5000 0.4987
Be ×2 at 0.0000 0.0000 0.3814
Al ×4 at 0.0000 0.5000 0.2591
Al ×2 at 0.5000 0.5000 0.1018
Volume 91.4 Å³ per formula unit, formation energy -196 kJ/mol
Same arrangement of atoms: BaZnIn3, SrHgIn3, CaPtGa3, HoCuAl3